## Crystal structures (calculated, ±3 kJ/mol per atom)

Ba2NbP2O9F
Space group P2_1 (No. 4), 30 atoms in the conventional cell
Cell: a = 7.030 Å, b = 7.124 Å, c = 8.984 Å, β = 90.88 °
Ba ×2 at 0.1691 0.6372 0.5642; neighbours 8 O at 2.61–3.10 Å, 1 F at 2.73 Å
Ba ×2 at 0.8276 0.3557 0.9261; neighbours 1 F at 2.66 Å, 9 O at 2.67–3.58 Å
Nb ×2 at 0.5247 0.4945 0.2484; neighbours 5 O at 1.75–2.02 Å, 1 F at 2.11 Å
P ×2 at 0.6927 0.6409 0.5739; neighbours 4 O at 1.51–1.57 Å
P ×2 at 0.3045 0.3598 0.9252; neighbours 4 O at 1.51–1.57 Å
O ×2 at 0.1797 0.2786 0.5037; neighbours 1 P at 1.51 Å, 2 Ba at 2.61–2.71 Å
O ×2 at 0.8213 0.7181 0.0001; neighbours 1 P at 1.51 Å, 2 Ba at 2.67–2.73 Å
O ×2 at 0.5363 0.5623 0.4636; neighbours 1 P at 1.57 Å, 1 Nb at 1.99 Å, 1 Ba at 2.80 Å
O ×2 at 0.4564 0.4418 0.0372; neighbours 1 P at 1.57 Å, 1 Nb at 1.99 Å, 2 Ba at 2.87–3.58 Å
O ×2 at 0.5680 0.7378 0.6931; neighbours 1 P at 1.56 Å, 1 Nb at 2.01 Å, 1 Ba at 3.10 Å
O ×2 at 0.4359 0.2654 0.8078; neighbours 1 P at 1.56 Å, 1 Nb at 2.02 Å, 1 Ba at 3.01 Å
O ×2 at 0.1896 0.5193 0.8586; neighbours 1 P at 1.51 Å, 3 Ba at 2.78–3.08 Å
O ×2 at 0.8070 0.4792 0.6379; neighbours 1 P at 1.51 Å, 3 Ba at 2.74–3.04 Å
O ×2 at 0.7625 0.4253 0.2343; neighbours 1 Nb at 1.75 Å, 2 Ba at 2.77–2.86 Å
F ×2 at 0.2398 0.5823 0.2693; neighbours 1 Nb at 2.11 Å, 2 Ba at 2.66–2.73 Å
Volume 224.9 Å³ per formula unit, formation energy -4534 kJ/mol

---

ErInO3
Space group Pnma (No. 62), 20 atoms in the conventional cell
Cell: a = 5.768 Å, b = 8.054 Å, c = 5.436 Å
Er ×4 at 0.4333 0.7500 0.5244; neighbours 8 O at 2.21–2.95 Å
In ×4 at 0.0000 0.0000 0.5000; neighbours 6 O at 2.12–2.20 Å
O ×4 at 0.9301 0.2500 0.6451; neighbours 2 In at 2.20 Å, 2 Er at 2.21–2.29 Å
O ×8 at 0.6912 0.5757 0.6870; neighbours 2 In at 2.12–2.14 Å, 3 Er at 2.23–2.95 Å
Volume 63.1 Å³ per formula unit, formation energy -1402 kJ/mol

---

NaMoP2O8
Space group P2_12_12_1 (No. 19), 48 atoms in the conventional cell
Cell: a = 5.191 Å, b = 10.317 Å, c = 11.307 Å
Na ×4 at 0.2224 0.3152 0.6177; neighbours 8 O at 2.24–3.04 Å
Mo ×4 at 0.7723 0.4149 0.1417; neighbours 6 O at 1.67–2.11 Å
P ×4 at 0.2392 0.6399 0.8167; neighbours 4 O at 1.48–1.62 Å
P ×4 at 0.7055 0.9125 0.5398; neighbours 4 O at 1.49–1.60 Å
O ×4 at 0.5941 0.0415 0.9508; neighbours 1 P at 1.52 Å, 1 Mo at 2.02 Å, 1 Na at 2.64 Å
O ×4 at 0.0434 0.6613 0.7183; neighbours 1 P at 1.52 Å, 1 Mo at 2.01 Å, 1 Na at 2.80 Å
O ×4 at 0.5117 0.6701 0.7717; neighbours 1 P at 1.53 Å, 1 Mo at 2.05 Å, 1 Na at 2.39 Å
O ×4 at 0.9425 0.5366 0.4989; neighbours 1 P at 1.53 Å, 1 Mo at 2.03 Å, 1 Na at 3.02 Å
O ×4 at 0.3269 0.2909 0.4270; neighbours 1 P at 1.48 Å, 2 Na at 2.24–2.38 Å
O ×4 at 0.2493 0.0574 0.2897; neighbours 1 Mo at 1.67 Å, 1 Na at 2.98 Å
O ×4 at 0.7883 0.2288 0.0652; neighbours 1 P at 1.49 Å, 1 Mo at 2.11 Å
O ×4 at 0.7355 0.0156 0.1621; neighbours 2 P at 1.60–1.62 Å, 1 Na at 3.04 Å
Volume 151.4 Å³ per formula unit, formation energy -2737 kJ/mol

---

Li2CoFe3O8
Space group P1 (No. 1), 56 atoms in the conventional cell
Cell: a = 8.089 Å, b = 8.096 Å, c = 8.118 Å, α = 89.80 °, β = 89.79 °, γ = 89.84 °
Li ×1 at 0.2517 0.7514 0.2520; neighbours 4 O at 1.90–1.94 Å
Li ×1 at 0.0000 0.9997 0.9980; neighbours 4 O at 1.90–1.97 Å
Li ×1 at 0.4994 0.4983 0.9996; neighbours 4 O at 1.91–1.94 Å
Li ×1 at 0.7514 0.7504 0.7504; neighbours 4 O at 1.91–1.97 Å
Li ×1 at 0.2508 0.2502 0.7522; neighbours 4 O at 1.91–1.94 Å
Li ×1 at 0.4987 0.9986 0.4980; neighbours 4 O at 1.93 Å
Li ×1 at 0.9973 0.4986 0.5002; neighbours 4 O at 1.90–1.98 Å
Li ×1 at 0.7505 0.2511 0.2518; neighbours 4 O at 1.89–1.98 Å
Fe ×1 at 0.6277 0.8713 0.1190; neighbours 6 O at 1.85–1.91 Å
Fe ×1 at 0.3705 0.1197 0.1263; neighbours 6 O at 1.98–2.06 Å
Fe ×1 at 0.1232 0.3806 0.1301; neighbours 6 O at 1.86–1.91 Å
Fe ×1 at 0.6236 0.1205 0.8710; neighbours 6 O at 1.86–1.91 Å
Fe ×1 at 0.8701 0.3793 0.8752; neighbours 6 O at 1.98–2.07 Å
Fe ×1 at 0.1301 0.6271 0.8792; neighbours 6 O at 1.85–1.91 Å
Fe ×1 at 0.8716 0.1270 0.6219; neighbours 6 O at 1.85–1.92 Å
Fe ×1 at 0.1304 0.8816 0.6226; neighbours 6 O at 1.96–2.07 Å
Fe ×1 at 0.3768 0.6201 0.6295; neighbours 6 O at 1.85–1.91 Å
Fe ×1 at 0.8807 0.8779 0.3680; neighbours 6 O at 1.96–2.05 Å
Fe ×1 at 0.6301 0.6206 0.3725; neighbours 6 O at 1.94–2.07 Å
Fe ×1 at 0.3700 0.3743 0.3798; neighbours 6 O at 1.85–1.91 Å
Co ×1 at 0.8782 0.6278 0.1228; neighbours 6 O at 1.90–1.92 Å
Co ×1 at 0.3805 0.8690 0.8749; neighbours 6 O at 1.90–1.92 Å
Co ×1 at 0.6193 0.3696 0.6250; neighbours 6 O at 1.90 Å
Co ×1 at 0.1222 0.1333 0.3777; neighbours 6 O at 1.89–1.92 Å
O ×1 at 0.8580 0.8613 0.1234; neighbours 2 Fe at 1.87–2.00 Å, 1 Co at 1.90 Å, 1 Li at 1.90 Å
O ×1 at 0.6429 0.6395 0.1244; neighbours 2 Fe at 1.88–2.02 Å, 1 Co at 1.91 Å, 1 Li at 1.92 Å
O ×1 at 0.3555 0.3735 0.1452; neighbours 3 Fe at 1.88–2.06 Å, 1 Li at 1.94 Å
O ×1 at 0.3950 0.8767 0.1090; neighbours 2 Fe at 1.88–1.98 Å, 1 Co at 1.91 Å, 1 Li at 1.93 Å
O ×1 at 0.1270 0.1479 0.1417; neighbours 2 Fe at 1.89–1.99 Å, 1 Co at 1.92 Å, 1 Li at 1.97 Å
O ×1 at 0.6216 0.1070 0.1045; neighbours 3 Fe at 1.90–2.04 Å, 1 Li at 1.98 Å
O ×1 at 0.8943 0.3924 0.1206; neighbours 2 Fe at 1.86–2.01 Å, 1 Co at 1.91 Å, 1 Li at 1.95 Å
O ×1 at 0.1136 0.6154 0.1125; neighbours 2 Fe at 1.90 Å, 1 Co at 1.91 Å, 1 Li at 1.94 Å
O ×1 at 0.6146 0.8852 0.8871; neighbours 2 Fe at 1.89–1.91 Å, 1 Co at 1.90 Å, 1 Li at 1.91 Å
O ×1 at 0.3939 0.1053 0.8786; neighbours 2 Fe at 1.86–2.02 Å, 1 Co at 1.92 Å, 1 Li at 1.94 Å
O ×1 at 0.1241 0.3946 0.8956; neighbours 3 Fe at 1.89–2.07 Å, 1 Li at 1.94 Å
O ×1 at 0.6252 0.3527 0.8598; neighbours 2 Fe at 1.88–2.00 Å, 1 Co at 1.91 Å, 1 Li at 1.93 Å
O ×1 at 0.8978 0.6219 0.8885; neighbours 2 Fe at 1.88–1.98 Å, 1 Co at 1.91 Å, 1 Li at 1.93 Å
O ×1 at 0.8554 0.1294 0.8574; neighbours 3 Fe at 1.88–2.03 Å, 1 Li at 1.94 Å
O ×1 at 0.1457 0.8555 0.8716; neighbours 2 Fe at 1.85–2.04 Å, 1 Co at 1.90 Å, 1 Li at 1.95 Å
O ×1 at 0.3652 0.6351 0.8628; neighbours 2 Fe at 1.90 Å, 1 Co at 1.90 Å, 1 Li at 1.91 Å
O ×1 at 0.6357 0.1353 0.6374; neighbours 2 Fe at 1.90 Å, 1 Co at 1.90 Å, 1 Li at 1.94 Å
O ×1 at 0.8552 0.3569 0.6307; neighbours 2 Fe at 1.87–2.00 Å, 1 Co at 1.91 Å, 1 Li at 1.94 Å
O ×1 at 0.1446 0.6273 0.6452; neighbours 3 Fe at 1.88–2.07 Å, 1 Li at 1.98 Å
O ×1 at 0.1046 0.1271 0.6126; neighbours 2 Fe at 1.89–2.00 Å, 1 Co at 1.91 Å, 1 Li at 1.92 Å
O ×1 at 0.3752 0.8522 0.6420; neighbours 2 Fe at 1.88–2.00 Å, 1 Co at 1.90 Å, 1 Li at 1.94 Å
O ×1 at 0.8805 0.8983 0.6164; neighbours 3 Fe at 1.85–2.03 Å, 1 Li at 1.92 Å
O ×1 at 0.6054 0.6055 0.6214; neighbours 2 Fe at 1.85–2.03 Å, 1 Co at 1.91 Å, 1 Li at 1.97 Å
O ×1 at 0.3851 0.3848 0.6130; neighbours 2 Fe at 1.90 Å, 1 Co at 1.90 Å, 1 Li at 1.91 Å
O ×1 at 0.8890 0.1251 0.3923; neighbours 2 Fe at 1.87–2.01 Å, 1 Co at 1.89 Å, 1 Li at 1.89 Å
O ×1 at 0.1220 0.8983 0.3822; neighbours 1 Co at 1.90 Å, 1 Li at 1.90 Å, 2 Fe at 1.96 Å
O ×1 at 0.3759 0.6046 0.3955; neighbours 3 Fe at 1.87–2.07 Å, 1 Li at 1.94 Å
O ×1 at 0.8689 0.6351 0.3586; neighbours 1 Li at 1.90 Å, 1 Co at 1.92 Å, 2 Fe at 1.94–1.97 Å
O ×1 at 0.6014 0.3761 0.3907; neighbours 2 Fe at 1.87–2.00 Å, 1 Co at 1.91 Å, 1 Li at 1.93 Å
O ×1 at 0.6283 0.8683 0.3470; neighbours 3 Fe at 1.85–2.05 Å, 1 Li at 1.93 Å
O ×1 at 0.3581 0.1465 0.3722; neighbours 2 Fe at 1.85–2.01 Å, 1 Co at 1.91 Å, 1 Li at 1.94 Å
O ×1 at 0.1354 0.3671 0.3627; neighbours 2 Fe at 1.89 Å, 1 Co at 1.90 Å, 1 Li at 1.90 Å
Volume 132.9 Å³ per formula unit, formation energy -2197 kJ/mol